# Relaxed crystal structures (calculated, ±0.05 eV per atom)

Ni3H2Se3O10
Space group P-1 (No. 2), 36 atoms in the conventional cell
Cell: a = 7.941 Å, b = 8.084 Å, c = 8.365 Å, α = 69.61 °, β = 62.65 °, γ = 67.78 °
Ni ×1 at 0.0000 0.0000 0.0000; neighbours 6 O at 2.01–2.13 Å
Ni ×1 at 0.5000 0.5000 0.5000; neighbours 6 O at 2.02–2.11 Å
Ni ×2 at 0.6530 0.0389 0.7998; neighbours 6 O at 1.99–2.13 Å
Ni ×2 at 0.7108 0.8659 0.3892; neighbours 6 O at 1.99–2.29 Å
H ×2 at 0.0570 0.1892 0.4063; neighbours 1 O at 0.98 Å
H ×2 at 0.9601 0.1231 0.3184; neighbours 1 O at 0.97 Å
Se ×2 at 0.5661 0.2368 0.2356; neighbours 3 O at 1.70–1.74 Å
Se ×2 at 0.7983 0.6686 0.0588; neighbours 3 O at 1.66–1.72 Å
Se ×2 at 0.1767 0.6674 0.2970; neighbours 3 O at 1.68–1.72 Å
O ×2 at 0.0841 0.1252 0.3128; neighbours 2 H at 0.97 Å, 1 Ni at 1.99 Å
O ×2 at 0.8057 0.1394 0.8767; neighbours 1 Se at 1.72 Å, 2 Ni at 2.01–2.09 Å
O ×2 at 0.1354 0.2112 0.8557; neighbours 1 Se at 1.72 Å, 2 Ni at 2.02–2.07 Å
O ×2 at 0.4039 0.1733 0.9764; neighbours 1 Se at 1.71 Å, 2 Ni at 2.02–2.05 Å
O ×2 at 0.3017 0.7123 0.3898; neighbours 1 Se at 1.70 Å, 2 Ni at 2.11 Å
O ×2 at 0.5518 0.6904 0.5632; neighbours 1 Se at 1.70 Å, 2 Ni at 1.99–2.02 Å
O ×2 at 0.2084 0.8947 0.7609; neighbours 1 Se at 1.71 Å, 2 Ni at 2.06–2.13 Å
O ×2 at 0.5380 0.9471 0.6701; neighbours 1 Se at 1.74 Å, 3 Ni at 2.13–2.29 Å
O ×2 at 0.9455 0.7200 0.4518; neighbours 1 Se at 1.68 Å, 1 Ni at 1.99 Å
O ×2 at 0.7089 0.5136 0.2416; neighbours 1 Se at 1.66 Å, 1 Ni at 2.03 Å
Volume 215.7 Å³ per formula unit, formation energy -20.14 eV per formula unit

NiH10Se2O10
Space group C2/c (No. 15), 92 atoms in the conventional cell
Cell: a = 14.405 Å, b = 7.485 Å, c = 10.873 Å, β = 126.37 °
Ni ×4 at 0.0000 0.0322 0.7500; neighbours 6 O at 2.01–2.09 Å
H ×8 at 0.6846 0.2670 0.2340; neighbours 1 O at 1.00 Å
H ×8 at 0.9396 0.6867 0.6674; neighbours 1 O at 0.98 Å
H ×8 at 0.9416 0.3766 0.6666; neighbours 1 O at 0.97 Å
H ×8 at 0.7713 0.5130 0.5164; neighbours 1 O at 0.98 Å
H ×8 at 0.8272 0.5661 0.4353; neighbours 1 O at 0.97 Å
Se ×8 at 0.8658 0.1289 0.3918; neighbours 3 O at 1.67–1.77 Å
O ×8 at 0.3896 0.5429 0.8154; neighbours 1 Se at 1.67 Å, 1 Ni at 2.09 Å
O ×8 at 0.8598 0.0314 0.5248; neighbours 1 Se at 1.67 Å, 1 Ni at 2.05 Å
O ×8 at 0.7159 0.1440 0.2463; neighbours 1 H at 1.00 Å, 1 Se at 1.77 Å
O ×4 at 0.0000 0.7624 0.7500; neighbours 2 H at 0.98 Å, 1 Ni at 2.02 Å
O ×4 at 0.0000 0.3006 0.7500; neighbours 2 H at 0.97 Å, 1 Ni at 2.01 Å
O ×8 at 0.8459 0.5308 0.5338; neighbours 2 H at 0.97 Å
Volume 236.0 Å³ per formula unit, formation energy -24.98 eV per formula unit

Tl2NiH12Se2O14
Space group P2_1/c (No. 14), 62 atoms in the conventional cell
Cell: a = 6.258 Å, b = 12.443 Å, c = 9.265 Å, β = 105.47 °
Tl ×4 at 0.6507 0.1552 0.8635; neighbours 5 O at 2.76–3.12 Å
Ni ×2 at 0.0000 0.5000 0.0000; neighbours 6 O at 2.02–2.07 Å
H ×4 at 0.6843 0.4149 0.7921; neighbours 1 O at 0.98 Å
H ×4 at 0.9054 0.3778 0.7564; neighbours 1 O at 0.98 Å
H ×4 at 0.0651 0.4053 0.2609; neighbours 1 O at 0.98 Å
H ×4 at 0.9935 0.3158 0.1385; neighbours 1 O at 0.98 Å
H ×4 at 0.6618 0.5530 0.0942; neighbours 1 O at 0.98 Å
H ×4 at 0.6734 0.6390 0.9747; neighbours 1 O at 0.98 Å
Se ×4 at 0.2647 0.3673 0.5899; neighbours 4 O at 1.63 Å
O ×4 at 0.4261 0.2650 0.5805; neighbours 1 Se at 1.64 Å, 2 Tl at 2.92–2.96 Å
O ×4 at 0.2194 0.4384 0.4365; neighbours 1 Se at 1.63 Å
O ×4 at 0.3946 0.4440 0.7304; neighbours 1 Se at 1.64 Å, 1 Tl at 2.76 Å
O ×4 at 0.0310 0.3229 0.6174; neighbours 1 Se at 1.64 Å, 1 Tl at 2.88 Å
O ×4 at 0.8376 0.3928 0.8378; neighbours 2 H at 0.98 Å, 1 Ni at 2.06 Å
O ×4 at 0.9668 0.3907 0.1610; neighbours 2 H at 0.98 Å, 1 Ni at 2.07 Å, 1 Tl at 3.12 Å
O ×4 at 0.7029 0.5633 0.0005; neighbours 2 H at 0.98 Å, 1 Ni at 2.02 Å
Volume 347.6 Å³ per formula unit, formation energy -33.26 eV per formula unit

NiV2H8O10
Space group P1 (No. 1), 42 atoms in the conventional cell
Cell: a = 7.017 Å, b = 7.549 Å, c = 8.482 Å, α = 74.61 °, β = 74.85 °, γ = 70.10 °
V ×1 at 0.6826 0.9438 0.8526; neighbours 5 O at 1.59–2.00 Å
V ×1 at 0.7974 0.1227 0.0863; neighbours 5 O at 1.65–1.96 Å
V ×1 at 0.3030 0.0751 0.1150; neighbours 6 O at 1.62–2.29 Å
V ×1 at 0.1912 0.8859 0.8968; neighbours 5 O at 1.64–1.96 Å
Ni ×1 at 0.0037 0.4937 0.0036; neighbours 6 O at 1.99–2.06 Å
Ni ×1 at 0.4817 0.0005 0.4852; neighbours 6 O at 1.86–2.32 Å
H ×1 at 0.7699 0.3004 0.4708
H ×1 at 0.6940 0.4382 0.7579; neighbours 1 H at 0.74 Å
H ×1 at 0.1838 0.7478 0.5745; neighbours 1 H at 0.74 Å
H ×1 at 0.2847 0.5732 0.2724; neighbours 1 H at 0.74 Å
H ×1 at 0.8537 0.6715 0.7254; neighbours 1 O at 0.99 Å
H ×1 at 0.8286 0.9171 0.3612; neighbours 1 O at 0.97 Å
H ×1 at 0.2124 0.3168 0.2717; neighbours 1 O at 0.99 Å
H ×1 at 0.1565 0.1115 0.6341; neighbours 1 O at 0.98 Å
H ×1 at 0.2267 0.3729 0.6087; neighbours 1 O at 0.99 Å
H ×1 at 0.3479 0.4604 0.7936; neighbours 1 O at 0.97 Å
H ×1 at 0.8613 0.5806 0.4795; neighbours 1 O at 0.97 Å
H ×1 at 0.6586 0.5033 0.1970; neighbours 1 O at 1.01 Å
H ×1 at 0.2302 0.6743 0.2395; neighbours 1 H at 0.74 Å
H ×1 at 0.1969 0.6849 0.5162; neighbours 1 H at 0.74 Å
H ×1 at 0.7632 0.3460 0.7349; neighbours 1 H at 0.74 Å
H ×1 at 0.8755 0.2900 0.4198
O ×1 at 0.9015 0.0121 0.8879; neighbours 3 V at 1.89–1.94 Å
O ×1 at 0.5577 0.1169 0.0183; neighbours 3 V at 1.86–2.00 Å
O ×1 at 0.0869 0.9878 0.1025; neighbours 3 V at 1.88–1.96 Å
O ×1 at 0.4380 0.8934 0.9533; neighbours 3 V at 1.82–2.02 Å
O ×1 at 0.7844 0.3488 0.0726; neighbours 1 V at 1.65 Å, 1 Ni at 2.06 Å
O ×1 at 0.6566 0.0383 0.6650; neighbours 1 V at 1.59 Å, 1 Ni at 2.32 Å
O ×1 at 0.2041 0.6592 0.9272; neighbours 1 V at 1.64 Å, 1 Ni at 2.06 Å
O ×1 at 0.3525 0.9660 0.2977; neighbours 1 V at 1.62 Å, 1 Ni at 2.13 Å
O ×1 at 0.1619 0.3076 0.1766; neighbours 1 H at 0.99 Å, 1 V at 1.84 Å, 1 Ni at 2.01 Å
O ×1 at 0.2546 0.9845 0.6602; neighbours 1 H at 0.98 Å, 1 Ni at 1.89 Å, 1 V at 1.94 Å
O ×1 at 0.8393 0.6970 0.8369; neighbours 1 H at 0.99 Å, 1 V at 1.83 Å, 1 Ni at 2.04 Å
O ×1 at 0.7167 0.0193 0.3163; neighbours 1 H at 0.97 Å, 1 Ni at 1.90 Å, 1 V at 1.91 Å
O ×1 at 0.3606 0.2658 0.4170; neighbours 1 O at 1.44 Å, 1 Ni at 1.88 Å
O ×1 at 0.1853 0.2829 0.8856; neighbours 1 O at 1.46 Å, 1 Ni at 1.99 Å, 1 V at 2.29 Å
O ×1 at 0.5974 0.7408 0.5646; neighbours 1 O at 1.45 Å, 1 Ni at 1.86 Å
O ×1 at 0.8172 0.6647 0.1667; neighbours 1 O at 1.32 Å, 1 Ni at 2.04 Å
O ×1 at 0.8205 0.6929 0.5293; neighbours 1 H at 0.97 Å, 1 O at 1.45 Å
O ×1 at 0.6462 0.6176 0.2430; neighbours 1 H at 1.01 Å, 1 O at 1.32 Å
O ×1 at 0.1707 0.3443 0.5253; neighbours 1 H at 0.99 Å, 1 O at 1.44 Å
O ×1 at 0.3443 0.3496 0.7575; neighbours 1 H at 0.97 Å, 1 O at 1.46 Å
Volume 200.0 Å³ per formula unit, formation energy -22.10 eV per formula unit

NiV2H8O10
Space group C2/c (No. 15), 84 atoms in the conventional cell
Cell: a = 13.008 Å, b = 8.965 Å, c = 7.020 Å, β = 112.81 °
V ×8 at 0.6098 0.4899 0.2049; neighbours 6 O at 1.63–2.06 Å
Ni ×4 at 0.2500 0.2500 0.5000; neighbours 6 O at 2.02–2.07 Å
H ×8 at 0.1095 0.6069 0.2491; neighbours 1 H at 0.74 Å
H ×8 at 0.8077 0.4609 0.4274; neighbours 1 O at 0.98 Å
H ×8 at 0.0663 0.7531 0.4672; neighbours 1 O at 0.98 Å
H ×8 at 0.0767 0.4603 0.7503; neighbours 1 H at 0.74 Å
O ×8 at 0.5594 0.4489 0.4218; neighbours 3 V at 1.91–2.06 Å
O ×8 at 0.8424 0.8314 0.3399; neighbours 1 V at 1.63 Å, 1 Ni at 2.07 Å
O ×8 at 0.2483 0.4603 0.6054; neighbours 1 H at 0.98 Å, 1 V at 1.86 Å, 1 Ni at 2.03 Å
O ×8 at 0.1085 0.7860 0.7503; neighbours 1 O at 1.44 Å, 1 Ni at 2.02 Å, 1 V at 2.04 Å
O ×8 at 0.9088 0.3166 0.4168; neighbours 1 H at 0.98 Å, 1 O at 1.44 Å
Volume 188.6 Å³ per formula unit, formation energy -22.36 eV per formula unit

NiV2H4O8
Space group P2_1/c (No. 14), 60 atoms in the conventional cell
Cell: a = 10.603 Å, b = 5.510 Å, c = 15.664 Å, β = 131.92 °
V ×4 at 0.8616 0.8033 0.3258; neighbours 4 O at 1.64–1.81 Å
V ×4 at 0.7038 0.1968 0.6741; neighbours 4 O at 1.63–1.80 Å
Ni ×4 at 0.7052 0.9783 0.4574; neighbours 6 O at 2.00–2.06 Å
H ×4 at 0.9154 0.6251 0.5940; neighbours 1 O at 0.98 Å
H ×4 at 0.2288 0.3837 0.4055; neighbours 1 O at 0.98 Å
H ×4 at 0.6702 0.4389 0.4171; neighbours 1 O at 0.97 Å
H ×4 at 0.5803 0.3169 0.2973; neighbours 1 O at 0.97 Å
O ×4 at 0.0569 0.8866 0.4333; neighbours 1 V at 1.64 Å, 1 Ni at 2.02 Å
O ×4 at 0.6670 0.1075 0.5599; neighbours 1 V at 1.63 Å, 1 Ni at 2.03 Å
O ×4 at 0.7455 0.8372 0.3595; neighbours 1 V at 1.64 Å, 1 Ni at 2.00 Å
O ×4 at 0.5301 0.1682 0.6546; neighbours 1 V at 1.66 Å, 1 Ni at 2.03 Å
O ×4 at 0.7768 0.9934 0.2035; neighbours 2 V at 1.80 Å
O ×4 at 0.8676 0.0110 0.7944; neighbours 2 V at 1.80 Å
O ×4 at 0.7938 0.6533 0.5447; neighbours 2 H at 0.98 Å, 1 Ni at 2.06 Å
O ×4 at 0.6105 0.2952 0.3705; neighbours 2 H at 0.97 Å, 1 Ni at 2.02 Å
Volume 170.2 Å³ per formula unit, formation energy -25.87 eV per formula unit

NiPrSnH
Space group Pnma (No. 62), 16 atoms in the conventional cell
Cell: a = 7.197 Å, b = 4.359 Å, c = 8.362 Å
Pr ×4 at 0.5124 0.7500 0.8096; neighbours 3 H at 2.29–2.42 Å, 5 Ni at 3.11–3.16 Å, 6 Sn at 3.21–3.38 Å
Ni ×4 at 0.2809 0.7500 0.3985; neighbours 1 H at 1.60 Å, 4 Sn at 2.64–2.89 Å, 5 Pr at 3.11–3.16 Å
Sn ×4 at 0.1584 0.7500 0.0689; neighbours 4 Ni at 2.64–2.89 Å, 6 Pr at 3.21–3.38 Å, 2 Sn at 3.36 Å
H ×4 at 0.9398 0.2500 0.5803; neighbours 1 Ni at 1.60 Å, 3 Pr at 2.29–2.42 Å
Volume 65.6 Å³ per formula unit, formation energy -2.80 eV per formula unit

NiZr6Sn2H10
Space group P-62c (No. 190), 38 atoms in the conventional cell
Cell: a = 8.055 Å, c = 7.288 Å
Zr ×6 at 0.9527 0.3701 0.7500; neighbours 5 H at 2.08–2.11 Å
Zr ×6 at 0.7408 0.0000 0.0000; neighbours 7 H at 2.09–2.14 Å
Ni ×2 at 0.0000 0.0000 0.2500; neighbours 5 H at 1.68–1.82 Å
Sn ×4 at 0.3333 0.6667 0.5421; neighbours 1 Sn at 3.03 Å
H ×2 at 0.0000 0.0000 0.0000; neighbours 2 Ni at 1.82 Å, 3 Zr at 2.09 Å
H ×6 at 0.2725 0.0000 0.0000; neighbours 4 Zr at 2.09–2.14 Å
H ×6 at 0.2968 0.4007 0.2500; neighbours 4 Zr at 2.08–2.11 Å
H ×6 at 0.2411 0.1223 0.2500; neighbours 1 Ni at 1.68 Å, 3 Zr at 2.09 Å
Volume 204.7 Å³ per formula unit, formation energy -9.89 eV per formula unit
Same arrangement of atoms: FeZr6Sn2H10, NiAl2Zr6H10, CoAl2Zr6H10, CoGa2Zr6H10